# Relaxed crystal structures (calculated, from a machine-learned potential, ±5 kJ/mol per atom)

PbMn3P3O12
Space group Imma (No. 74), 76 atoms in the conventional cell
Cell: a = 10.238 Å, b = 13.829 Å, c = 6.618 Å
Mn ×8 at 0.7500 0.1324 0.2500; neighbours 6 O at 2.11–2.19 Å
Mn ×4 at 0.5000 0.0000 0.0000; neighbours 6 O at 1.93–2.23 Å
P ×4 at 0.5000 0.7500 0.9084; neighbours 4 O at 1.53–1.54 Å
P ×8 at 0.7500 0.9266 0.2500; neighbours 4 O at 1.52–1.57 Å
Pb ×4 at 0.5000 0.7500 0.3866; neighbours 8 O at 2.60–2.78 Å
O ×8 at 0.5000 0.8402 0.0411; neighbours 1 P at 1.53 Å, 1 Mn at 2.23 Å, 1 Pb at 2.60 Å
O ×8 at 0.3816 0.7500 0.7646; neighbours 1 P at 1.54 Å, 2 Mn at 2.11 Å, 1 Pb at 2.78 Å
O ×16 at 0.7931 0.8660 0.0710; neighbours 1 P at 1.52 Å, 1 Mn at 2.17 Å, 1 Pb at 2.67 Å
O ×16 at 0.6377 0.0002 0.1981; neighbours 1 P at 1.57 Å, 2 Mn at 1.93–2.19 Å
Volume 234.2 Å³ per formula unit, formation energy -4354 kJ/mol

---

CeCo16P48
Space group C2/m (No. 12), 130 atoms in the conventional cell
Cell: a = 10.891 Å, b = 7.711 Å, c = 21.786 Å, β = 90.01 °
Ce ×2 at 0.5000 0.5000 0.0000; neighbours 12 P at 2.95–3.01 Å, 8 Co at 3.33 Å
Co ×8 at 0.5002 0.7480 0.8749; neighbours 6 P at 2.22–2.24 Å, 1 Ce at 3.33 Å
Co ×8 at 0.5000 0.2499 0.6247; neighbours 6 P at 2.21 Å
Co ×4 at 0.7500 0.7500 0.0000; neighbours 6 P at 2.23–2.25 Å, 2 Ce at 3.34 Å
Co ×8 at 0.7499 0.2501 0.7492; neighbours 6 P at 2.21–2.23 Å
Co ×4 at 0.2500 0.2500 0.5000; neighbours 6 P at 2.22 Å
P ×8 at 0.3287 0.8545 0.8349; neighbours 2 Co at 2.21 Å, 2 P at 2.24–2.30 Å
P ×8 at 0.8260 0.8549 0.5867; neighbours 2 Co at 2.22 Å, 2 P at 2.24–2.32 Å
P ×8 at 0.3254 0.8549 0.3382; neighbours 2 Co at 2.22 Å, 2 P at 2.24–2.32 Å
P ×8 at 0.8199 0.8523 0.0903; neighbours 2 Co at 2.24 Å, 2 P at 2.28–2.30 Å, 1 Ce at 3.00 Å
P ×8 at 0.4264 0.8525 0.9627; neighbours 2 Co at 2.23 Å, 2 P at 2.27 Å, 1 Ce at 2.95 Å
P ×8 at 0.4272 0.3491 0.7128; neighbours 2 Co at 2.21 Å, 2 P at 2.24–2.33 Å
P ×8 at 0.4272 0.8491 0.4639; neighbours 2 Co at 2.22 Å, 2 P at 2.23–2.33 Å
P ×8 at 0.4273 0.3506 0.2147; neighbours 2 Co at 2.22–2.24 Å, 2 P at 2.24–2.30 Å
P ×4 at 0.7433 0.0000 0.7982; neighbours 2 Co at 2.21 Å, 2 P at 2.24–2.31 Å
P ×4 at 0.2470 0.0000 0.5505; neighbours 2 Co at 2.22 Å, 2 P at 2.23–2.33 Å
P ×4 at 0.7478 0.0000 0.3022; neighbours 2 Co at 2.23 Å, 2 P at 2.23–2.32 Å
P ×4 at 0.2539 0.0000 0.0532; neighbours 2 Co at 2.25 Å, 2 P at 2.28 Å, 1 Ce at 3.00 Å
P ×4 at 0.5994 0.0000 0.8718; neighbours 2 Co at 2.22 Å, 2 P at 2.24–2.29 Å
P ×4 at 0.1014 0.0000 0.6227; neighbours 2 Co at 2.22 Å, 2 P at 2.23–2.32 Å
P ×4 at 0.6017 0.0000 0.3741; neighbours 2 Co at 2.22 Å, 2 P at 2.23–2.33 Å
P ×4 at 0.1057 0.0000 0.1274; neighbours 2 Co at 2.23 Å, 2 P at 2.28–2.31 Å, 1 Ce at 3.01 Å
Volume 914.7 Å³ per formula unit, formation energy -3439 kJ/mol